Ta2WM, M = Mn, Tc and Re, space group Fm-3m (No. 225) (calculated, ±0.05 eV per atom)

compound,a (Å),M–Ta distance (Å),formation energy from the elements (eV per formula unit)
Ta2WMn,6.297,2.73,-0.41
Ta2WTc,6.381,2.76,-1.20
Ta2WRe,6.393,2.77,-1.20